## Mg14TiZn polymorphs (calculated, ±7 meV/atom)

1) P-6m2, 344.6 Å³ per formula unit, energy above the lowest 2 meV/atom; a = 6.303 Å, c = 10.016 Å
   Mg: 10 to 12 Mg at 3.04–3.26 Å, 0 to 2 Zn at 3.05–3.15 Å, 0 to 2 Ti at 3.07–3.15 Å
   Ti: 12 Mg at 3.07–3.15 Å
   Zn: 12 Mg at 3.05–3.15 Å
2) Amm2, 344.0 Å³ per formula unit, energy above the lowest 0 meV/atom; a = 10.060 Å, b = 6.245 Å, c = 10.951 Å
   Mg: 8 to 12 Mg at 3.02–3.21 Å, 0 to 2 Zn at 3.01–3.21 Å, 0 to 2 Ti at 3.01–3.19 Å
   Ti: 10 Mg at 3.01–3.19 Å, 2 Zn at 3.12 Å
   Zn: 10 Mg at 3.01–3.21 Å, 2 Ti at 3.12 Å


## Mg14VC polymorphs (±10 kJ/mol)

a) P1, 345.9 Å³ per formula unit, energy above the lowest 82.5 kJ/mol; a = 6.214 Å, b = 6.248 Å, c = 10.403 Å, α = 89.2 °, β = 80.9 °, γ = 60.4 °
   Mg: 10 to 11 Mg at 3.03–3.27 Å, 0 to 2 V at 2.96–3.15 Å, 0 to 1 C at 2.17–2.21 Å
   V: 12 Mg at 2.96–3.15 Å
   C: 6 Mg at 2.17–2.21 Å
b) P1, 338.7 Å³ per formula unit, energy above the lowest 0.0 kJ/mol; a = 5.745 Å, b = 5.878 Å, c = 10.309 Å, α = 78.2 °, β = 87.4 °, γ = 83.9 °
   Mg: 9 to 12 Mg at 2.92–3.48 Å, 0 to 1 C at 2.22–2.28 Å, 0 to 2 V at 2.80–3.29 Å
   V: 1 C at 1.85 Å, 11 Mg at 2.80–3.29 Å
   C: 1 V at 1.85 Å, 5 Mg at 2.22–2.28 Å


## Mg14VCu polymorphs

A) P-6m2, 336.0 Å³ per formula unit, relative energy 0.0 kJ/mol; a = 6.251 Å, c = 9.930 Å
   Mg: 10 to 12 Mg at 3.00–3.25 Å, 0 to 2 Cu at 3.00–3.13 Å, 0 to 2 V at 3.06–3.13 Å
   V: 12 Mg at 3.06–3.13 Å
   Cu: 12 Mg at 3.00–3.13 Å

B) Amm2, 336.9 Å³ per formula unit, relative energy 3.0 kJ/mol; a = 9.949 Å, b = 6.278 Å, c = 10.789 Å
   Mg: 8 to 12 Mg at 2.99–3.24 Å, 0 to 2 V at 2.93–3.19 Å, 0 to 2 Cu at 2.91–3.16 Å
   V: 10 Mg at 2.93–3.19 Å, 2 Cu at 3.14 Å
   Cu: 10 Mg at 2.91–3.16 Å, 2 V at 3.14 Å